## Median bond lengths in relaxed crystals (calculated, machine-learned potential)

bond: U(IV)–Br
neighbours: 6
average length, median (Å): 2.77
average length, middle 80% (Å): 2.76–2.77
crystals: 7
example: Rb2UBr6


| bond | neighbours | average length, median (Å) | average length, middle 80% (Å) | crystals | example |
| --- | --- | --- | --- | --- | --- |
| W–Br | 6 | 2.53 | 2.44–2.54 | 7 | WBr6 |


bond,neighbours,"average length, median (Å)","average length, middle 80% (Å)",crystals,example
W–Cl,6,2.33,2.28–2.38,23,LiWCl6